Relaxed crystal structures (calculated, ±5 kJ/mol per atom)

Cs2AgPrI6
Space group Fm-3m (No. 225), 40 atoms in the conventional cell
Cell: a = 12.063 Å
Cs ×8; neighbours 12 I at 4.27 Å
Pr ×4; neighbours 6 I at 3.06 Å
Ag ×4; neighbours 6 I at 2.97 Å
I ×24; neighbours 1 Ag at 2.97 Å, 1 Pr at 3.06 Å, 4 Cs at 4.27 Å
Volume 438.8 Å³ per formula unit, formation energy -1389 kJ/mol
Same arrangement of atoms: Rb2ErAuCl6, Ba2NdTaO6, Eu2HfSnO6, K2HgScI6

CsLiH4N2S2O6
Space group P-1 (No. 2), 32 atoms in the conventional cell
Cell: a = 5.494 Å, b = 7.796 Å, c = 9.784 Å, α = 74.27 °, β = 76.27 °, γ = 87.20 °
Cs ×2; neighbours 11 O at 3.08–3.90 Å, 1 N at 3.50 Å
Li ×2; neighbours 4 O at 1.91–1.95 Å
H ×2; neighbours 1 N at 1.02 Å
H ×2; neighbours 1 N at 1.02 Å
H ×2; neighbours 1 N at 1.02 Å
H ×2; neighbours 1 N at 1.02 Å
S ×2; neighbours 3 O at 1.45–1.47 Å, 1 N at 1.64 Å
S ×2; neighbours 3 O at 1.45 Å, 1 N at 1.64 Å
N ×2; neighbours 2 H at 1.02 Å, 1 S at 1.64 Å, 1 Cs at 3.50 Å
N ×2; neighbours 2 H at 1.02 Å, 1 S at 1.64 Å
O ×2; neighbours 1 S at 1.45 Å, 2 Cs at 3.57–3.90 Å
O ×2; neighbours 1 S at 1.46 Å, 1 Li at 1.95 Å, 2 Cs at 3.16–3.54 Å
O ×2; neighbours 1 S at 1.47 Å, 1 Li at 1.95 Å
O ×2; neighbours 1 S at 1.45 Å, 1 Li at 1.91 Å, 2 Cs at 3.21–3.34 Å
O ×2; neighbours 1 S at 1.45 Å, 3 Cs at 3.08–3.14 Å
O ×2; neighbours 1 S at 1.46 Å, 1 Li at 1.91 Å, 2 Cs at 3.20–3.31 Å
Volume 195.9 Å³ per formula unit, formation energy -1996 kJ/mol

SrZnRu5O11
Space group P6_3/m (No. 176), 144 atoms in the conventional cell
Cell: a = 11.716 Å, c = 13.229 Å
Sr ×2; neighbours 12 O at 2.63–2.94 Å
Sr ×6; neighbours 10 O at 2.51–3.00 Å
Zn ×2; neighbours 5 O at 1.91–2.29 Å
Zn ×6; neighbours 5 O at 1.86–2.19 Å
Ru ×4; neighbours 6 O at 2.01 Å, 1 Ru at 2.68 Å
Ru ×12; neighbours 6 O at 1.98–2.03 Å, 1 Ru at 2.54 Å
Ru ×12; neighbours 6 O at 1.94–2.04 Å, 1 Ru at 2.48 Å
Ru ×12; neighbours 6 O at 1.99–2.05 Å, 1 Ru at 2.54 Å
O ×12; neighbours 3 Ru at 1.99–2.03 Å, 1 Sr at 2.70 Å
O ×12; neighbours 3 Ru at 2.01 Å, 1 Sr at 2.84 Å
O ×12; neighbours 3 Ru at 1.98–2.04 Å, 1 Sr at 2.71 Å
O ×12; neighbours 3 Ru at 1.94–1.99 Å, 1 Sr at 2.86 Å
O ×6; neighbours 1 Zn at 1.87 Å, 2 Ru at 2.01 Å, 2 Sr at 2.63–3.00 Å
O ×6; neighbours 1 Zn at 1.91 Å, 2 Ru at 2.01 Å, 1 Sr at 2.51 Å
O ×6; neighbours 1 Zn at 1.86 Å, 2 Ru at 1.97 Å, 1 Sr at 2.63 Å
O ×6; neighbours 1 Zn at 1.89 Å, 2 Ru at 2.00 Å, 2 Sr at 2.68–2.94 Å
O ×4; neighbours 3 Ru at 2.05 Å, 1 Zn at 2.29 Å
O ×12; neighbours 3 Ru at 2.00–2.03 Å, 1 Zn at 2.19 Å
Volume 196.6 Å³ per formula unit, formation energy -2382 kJ/mol
Same arrangement of atoms: SrNiRu5O11

TbOF
Space group R-3m (No. 166), 18 atoms in the conventional cell
Cell: a = 3.815 Å, c = 18.995 Å
Tb ×6; neighbours 4 O at 2.27 Å, 4 F at 2.43 Å
O ×6; neighbours 4 Tb at 2.27 Å
F ×6; neighbours 4 Tb at 2.43 Å
Volume 39.9 Å³ per formula unit, formation energy -1205 kJ/mol
Same arrangement of atoms: ThNF, YOF, ErOF, HoOF